Relaxed crystal structures (calculated, from a machine-learned potential, ±0.07 eV/atom)

CrSiTe3
Space group R-3 (No. 148), 30 atoms in the conventional cell
Cell: a = 6.764 Å, c = 20.539 Å
Cr ×6 at 0.0000 0.0000 0.6658; neighbours 6 Te at 2.77 Å
Si ×6 at 0.6667 0.3333 0.3885; neighbours 1 Si at 2.27 Å, 3 Te at 2.51 Å
Te ×18 at 0.6641 0.6926 0.4171; neighbours 1 Si at 2.51 Å, 2 Cr at 2.77 Å
Volume 135.7 Å³ per formula unit, formation energy -0.285 eV/atom
Same arrangement of atoms: MgPSe3, MnPSe3

ThCr2Si2
Space group I4/mmm (No. 139), 10 atoms in the conventional cell
Cell: a = 4.008 Å, c = 10.644 Å
Th ×2 at 0.5000 0.5000 0.5000; neighbours 8 Si at 3.10 Å, 8 Cr at 3.33 Å, 4 Th at 4.01 Å
Cr ×4 at 0.0000 0.5000 0.2500; neighbours 4 Si at 2.45 Å, 4 Cr at 2.83 Å, 4 Th at 3.33 Å
Si ×4 at 0.5000 0.5000 0.1173; neighbours 4 Cr at 2.45 Å, 1 Si at 2.50 Å, 4 Th at 3.10 Å
Volume 85.5 Å³ per formula unit, formation energy -0.484 eV/atom
Same arrangement of atoms: PrZn2Al2, ThCr2Ge2, PrZn2Ga2, ZrNi2P2

Ti2CrSi6
Space group C222 (No. 21), 18 atoms in the conventional cell
Cell: a = 4.613 Å, b = 8.082 Å, c = 6.416 Å
Ti ×4 at 0.2500 0.2500 0.1645; neighbours 10 Si at 2.54–2.72 Å, 2 Ti at 3.13 Å, 2 Cr at 3.17 Å
Cr ×2 at 0.0000 0.0000 0.5000; neighbours 10 Si at 2.50–2.70 Å, 4 Ti at 3.17 Å
Si ×4 at 0.0000 0.3343 0.5000; neighbours 2 Si at 2.48 Å, 2 Ti at 2.54 Å, 3 Cr at 2.67–2.70 Å
Si ×8 at 0.7417 0.0785 0.1720; neighbours 3 Si at 2.48–2.57 Å, 1 Cr at 2.50 Å, 4 Ti at 2.57–2.72 Å
Volume 119.6 Å³ per formula unit, formation energy -0.406 eV/atom

Ti2Cr3Si
Space group P6_3/mmc (No. 194), 12 atoms in the conventional cell
Cell: a = 4.847 Å, c = 8.019 Å
Ti ×4 at 0.6667 0.3333 0.9383; neighbours 9 Cr at 2.84–2.86 Å, 3 Si at 2.84 Å, 4 Ti at 2.97–3.02 Å
Cr ×6 at 0.1728 0.3456 0.7500; neighbours 4 Cr at 2.33–2.51 Å, 2 Si at 2.47 Å, 6 Ti at 2.84–2.86 Å
Si ×2 at 0.0000 0.0000 0.0000; neighbours 6 Cr at 2.47 Å, 6 Ti at 2.84 Å
Volume 81.6 Å³ per formula unit, formation energy -0.303 eV/atom
Same arrangement of atoms: Ta2Co3Ga, Zr2Fe3Al, Hf2Ni3Si, Mg2Cu3Ge

Relaxed crystal structures (±1.2 kcal/mol per atom)

### Ti3Cr9Si4
Space group Pm (No. 6), 16 atoms in the conventional cell
Cell: a = 4.639 Å, b = 4.652 Å, c = 9.262 Å, β = 90.04 °
Ti ×1; neighbours 10 Cr at 2.28–2.85 Å, 4 Si at 2.59 Å
Ti ×1; neighbours 8 Cr at 2.30–2.86 Å, 4 Si at 2.60–2.64 Å, 2 Ti at 2.87 Å
Ti ×1; neighbours 8 Cr at 2.31–2.88 Å, 4 Si at 2.60–2.64 Å, 2 Ti at 2.87 Å
Cr ×1; neighbours 8 Cr at 2.29–2.84 Å, 4 Si at 2.56–2.59 Å, 2 Ti at 2.85 Å
Cr ×2; neighbours 7 Cr at 2.31–2.85 Å, 4 Si at 2.58–2.61 Å, 3 Ti at 2.84 Å
Cr ×2; neighbours 7 Cr at 2.31–2.86 Å, 4 Si at 2.55–2.64 Å, 3 Ti at 2.83–2.88 Å
Cr ×1; neighbours 4 Ti at 2.31–2.85 Å, 4 Si at 2.58–2.61 Å, 6 Cr at 2.84–2.85 Å
Cr ×1; neighbours 2 Ti at 2.28–2.30 Å, 4 Si at 2.57 Å, 8 Cr at 2.83 Å
Cr ×1; neighbours 4 Ti at 2.31–2.85 Å, 4 Si at 2.59–2.64 Å, 6 Cr at 2.85 Å
Cr ×1; neighbours 8 Cr at 2.29–2.84 Å, 4 Si at 2.55–2.59 Å, 2 Ti at 2.85 Å
Si ×1; neighbours 9 Cr at 2.58–2.61 Å, 3 Ti at 2.60 Å
Si ×1; neighbours 9 Cr at 2.55–2.64 Å, 3 Ti at 2.61–2.64 Å
Si ×1; neighbours 8 Cr at 2.58–2.64 Å, 4 Ti at 2.60–2.64 Å
Si ×1; neighbours 10 Cr at 2.55–2.59 Å, 2 Ti at 2.59 Å
Volume 199.9 Å³ per formula unit, formation energy −121 kcal/mol

### Ti2Cr4Si5
Space group Ibam (No. 72), 44 atoms in the conventional cell
Cell: a = 7.414 Å, b = 15.745 Å, c = 4.805 Å
Ti ×8; neighbours 7 Si at 2.55–2.73 Å, 8 Cr at 2.89–3.39 Å, 2 Ti at 2.95 Å
Cr ×8; neighbours 4 Cr at 2.40–2.98 Å, 6 Si at 2.42–2.51 Å, 4 Ti at 3.00–3.19 Å
Cr ×8; neighbours 7 Si at 2.36–2.70 Å, 4 Ti at 2.89–3.39 Å, 4 Cr at 2.98–3.13 Å
Si ×8; neighbours 5 Cr at 2.37–2.51 Å, 4 Ti at 2.63–2.73 Å
Si ×4; neighbours 2 Si at 2.40 Å, 4 Cr at 2.44 Å, 4 Ti at 2.68 Å
Si ×8; neighbours 6 Cr at 2.36–2.70 Å, 1 Si at 2.37 Å, 1 Ti at 2.55 Å
Volume 140.2 Å³ per formula unit, formation energy −132 kcal/mol

### Ti3Cr3Si5
Space group Immm (No. 71), 44 atoms in the conventional cell
Cell: a = 4.974 Å, b = 8.051 Å, c = 15.173 Å
Ti ×8; neighbours 6 Si at 2.59–2.66 Å, 4 Cr at 2.69–3.12 Å, 4 Ti at 2.86–3.43 Å
Ti ×4; neighbours 6 Ti at 2.43–2.98 Å, 6 Si at 2.65–2.99 Å
Cr ×4; neighbours 7 Si at 2.47–2.74 Å, 4 Cr at 2.85 Å, 4 Ti at 3.12 Å
Cr ×8; neighbours 6 Si at 2.40–2.59 Å, 4 Cr at 2.49–2.85 Å, 2 Ti at 2.69 Å
Si ×4; neighbours 6 Cr at 2.40–2.74 Å, 2 Ti at 2.59 Å
Si ×4; neighbours 2 Si at 2.36–2.62 Å, 2 Cr at 2.50 Å, 4 Ti at 2.59 Å
Si ×4; neighbours 5 Cr at 2.59–2.64 Å, 4 Ti at 2.66–2.99 Å
Si ×8; neighbours 3 Cr at 2.47 Å, 4 Ti at 2.60–2.65 Å
Volume 151.9 Å³ per formula unit, formation energy −95 kcal/mol